Crystal structures (calculated, ±0.05 eV per atom)

NaNdNb2O6
Space group Fm-3m (No. 225), 40 atoms in the conventional cell
Cell: a = 7.945 Å
Na ×4 at 0.0000 0.0000 0.0000; neighbours 12 O at 2.81 Å
Nd ×4 at 0.0000 0.0000 0.5000; neighbours 12 O at 2.81 Å
Nb ×8 at 0.2500 0.2500 0.2500; neighbours 6 O at 1.99 Å
O ×24 at 0.7500 0.7500 0.5000; neighbours 2 Nb at 1.99 Å, 2 Nd at 2.81 Å, 2 Na at 2.81 Å
Volume 125.4 Å³ per formula unit, formation energy -28.57 eV per formula unit
Same arrangement of atoms: BaSrMo2O6, KInW2O6, NaCeHf2O6, BaLaMn2O6

---

Ca2Fe2HSi5O15
Space group P-1 (No. 2), 50 atoms in the conventional cell
Cell: a = 6.671 Å, b = 7.435 Å, c = 11.584 Å, α = 104.15 °, β = 91.55 °, γ = 93.83 °
Ca ×2 at 0.8577 0.2177 0.0582; neighbours 8 O at 2.27–3.06 Å
Ca ×2 at 0.6978 0.7627 0.4789; neighbours 8 O at 2.33–2.86 Å
Fe ×2 at 0.9409 0.4054 0.3564; neighbours 6 O at 2.02–2.18 Å
Fe ×2 at 0.8162 0.9528 0.7647; neighbours 6 O at 1.93–2.18 Å
Si ×2 at 0.6591 0.7115 0.9473; neighbours 4 O at 1.61–1.63 Å
Si ×2 at 0.5738 0.5398 0.6864; neighbours 4 O at 1.60–1.66 Å
Si ×2 at 0.7896 0.1943 0.5546; neighbours 4 O at 1.60–1.67 Å
Si ×2 at 0.6894 0.0135 0.2867; neighbours 4 O at 1.60–1.65 Å
Si ×2 at 0.8937 0.6727 0.1649; neighbours 4 O at 1.59–1.66 Å
H ×2 at 0.5229 0.1147 0.9048; neighbours 1 O at 1.00 Å
O ×2 at 0.4651 0.8022 0.0130; neighbours 1 H at 1.00 Å, 1 Si at 1.62 Å, 1 Ca at 2.27 Å
O ×2 at 0.8166 0.8702 0.9211; neighbours 1 Si at 1.62 Å, 1 Fe at 2.05 Å, 2 Ca at 2.33–2.67 Å
O ×2 at 0.5626 0.5667 0.8291; neighbours 2 Si at 1.61 Å
O ×2 at 0.7538 0.6819 0.6607; neighbours 1 Si at 1.63 Å, 2 Fe at 2.09–2.18 Å, 1 Ca at 2.35 Å
O ×2 at 0.6365 0.4498 0.3797; neighbours 1 Si at 1.60 Å, 1 Fe at 2.09 Å, 1 Ca at 2.33 Å
O ×2 at 0.6253 0.3218 0.6295; neighbours 2 Si at 1.63–1.66 Å, 1 Ca at 2.43 Å
O ×2 at 0.8450 0.0310 0.6150; neighbours 1 Si at 1.60 Å, 1 Fe at 1.97 Å, 1 Ca at 2.36 Å
O ×2 at 0.9720 0.3237 0.5237; neighbours 1 Si at 1.60 Å, 2 Fe at 2.18 Å, 1 Ca at 2.33 Å
O ×2 at 0.6602 0.0743 0.4316; neighbours 2 Si at 1.65–1.67 Å, 2 Ca at 2.53–2.86 Å
O ×2 at 0.8765 0.1294 0.2456; neighbours 1 Si at 1.62 Å, 2 Fe at 2.15–2.18 Å, 1 Ca at 2.42 Å
O ×2 at 0.5211 0.9761 0.7794; neighbours 1 Si at 1.60 Å, 1 Fe at 2.00 Å
O ×2 at 0.7493 0.7959 0.2639; neighbours 2 Si at 1.65 Å, 1 Ca at 2.59 Å
O ×2 at 0.9449 0.4895 0.2032; neighbours 1 Si at 1.59 Å, 1 Fe at 2.02 Å, 1 Ca at 2.32 Å
O ×2 at 0.9184 0.1950 0.8582; neighbours 1 Si at 1.61 Å, 1 Fe at 1.93 Å, 1 Ca at 2.33 Å
O ×2 at 0.7731 0.6030 0.0332; neighbours 2 Si at 1.63–1.65 Å, 2 Ca at 3.04–3.06 Å
Volume 277.7 Å³ per formula unit, formation energy -72.04 eV per formula unit

---

Ni4TiGeO8
Space group F-43m (No. 216), 56 atoms in the conventional cell
Cell: a = 8.251 Å
Ti ×4 at 0.0000 0.0000 0.0000; neighbours 4 O at 1.83 Å
Ni ×16 at 0.8745 0.3745 0.1255; neighbours 6 O at 2.04–2.07 Å
Ge ×4 at 0.2500 0.7500 0.7500; neighbours 4 O at 1.78 Å
O ×16 at 0.6278 0.1278 0.3722; neighbours 1 Ti at 1.83 Å, 3 Ni at 2.04 Å
O ×16 at 0.1255 0.6255 0.8745; neighbours 1 Ge at 1.78 Å, 3 Ni at 2.07 Å
Volume 140.5 Å³ per formula unit, formation energy -26.43 eV per formula unit
Same arrangement of atoms: ZnCdCr4Se8, ZnMnCr4S8, LiCr4InS8, CuCr4FeS8

---

K2Te
Space group Fm-3m (No. 225), 12 atoms in the conventional cell
Cell: a = 8.082 Å
K ×8 at 0.7500 0.7500 0.2500; neighbours 4 Te at 3.50 Å, 6 K at 4.04 Å
Te ×4 at 0.0000 0.5000 0.0000; neighbours 8 K at 3.50 Å
Volume 132.0 Å³ per formula unit, formation energy -3.56 eV per formula unit
Same arrangement of atoms: AuGa2, Be2B, Mg2Sn, Rb2Pd

---

Polymorphs of Ba2NdNbO6 (±1.5 kcal/mol)

A) Fm-3m, 156.5 Å³ per formula unit, energy above the lowest 3.1 kcal/mol; a = 8.554 Å
   Ba (0.750, 0.750, 0.750): 12 O at 3.03 Å
   Nd (0.000, 0.000, 0.000): 6 O at 2.29 Å
   Nb (0.500, 0.000, 0.000): 6 O at 1.98 Å
   O (0.000, 0.500, 0.768): 1 Nb at 1.98 Å, 1 Nd at 2.29 Å, 4 Ba at 3.03 Å

B) C2/m, 154.9 Å³ per formula unit, energy above the lowest 0.0 kcal/mol; a = 10.405 Å, b = 6.010 Å, c = 6.072 Å, β = 125.3 °
   Ba (0.251, 0.500, 0.255): 12 O at 2.70–3.39 Å
   Nd (0.000, 0.000, 0.000): 6 O at 2.31 Å
   Nb (0.500, 0.000, 0.500): 6 O at 1.99 Å
   O (0.967, 0.267, 0.696): 1 Nb at 1.99 Å, 1 Nd at 2.31 Å, 4 Ba at 2.80–3.26 Å
   O (0.770, 0.500, 0.209): 1 Nb at 1.99 Å, 1 Nd at 2.32 Å, 4 Ba at 2.70–3.39 Å

C) Pn-3, 155.7 Å³ per formula unit, energy above the lowest 1.8 kcal/mol; a = 8.540 Å; origin choice 2
   Ba (0.250, 0.250, 0.250): 12 O at 3.02 Å
   Ba (0.750, 0.750, 0.250): 12 O at 2.78–3.26 Å
   Nd (0.000, 0.000, 0.000): 6 O at 2.31 Å
   Nb (0.500, 0.500, 0.500): 6 O at 1.99 Å
   O (0.981, 0.021, 0.269): 1 Nb at 1.99 Å, 1 Nd at 2.31 Å, 4 Ba at 2.78–3.26 Å

---

Crystal structures (±1.2 kcal/mol per atom)

NdNiSi
Space group I4_1md (No. 109), 12 atoms in the conventional cell
Cell: a = 4.074 Å, c = 13.869 Å
Nd ×4 at 0.5000 0.5000 0.8308; neighbours 6 Ni at 3.05–3.12 Å, 6 Si at 3.09 Å, 8 Nd at 4.02–4.07 Å
Si ×4 at 0.5000 0.5000 0.2488; neighbours 3 Ni at 2.33 Å, 6 Nd at 3.09 Å
Ni ×4 at 0.0000 0.0000 0.9173; neighbours 3 Si at 2.33 Å, 6 Nd at 3.05–3.12 Å
Volume 57.5 Å³ per formula unit, formation energy -53 kcal/mol

---

Nd2Ni3Si5
Space group Ibam (No. 72), 40 atoms in the conventional cell
Cell: a = 9.631 Å, b = 11.302 Å, c = 5.696 Å
Nd ×8 at 0.2376 0.1303 0.0000; neighbours 10 Si at 2.91–3.13 Å, 7 Ni at 3.04–3.36 Å, 4 Nd at 3.94–4.10 Å
Si ×8 at 0.5000 0.2354 0.2500; neighbours 3 Ni at 2.32–2.66 Å, 2 Si at 2.48 Å, 4 Nd at 3.09–3.13 Å
Si ×8 at 0.6488 0.8918 0.5000; neighbours 3 Ni at 2.33–2.36 Å, 2 Si at 2.48 Å, 4 Nd at 2.91–3.08 Å
Si ×4 at 0.5000 0.5000 0.2500; neighbours 4 Ni at 2.34 Å, 4 Nd at 3.07 Å
Ni ×8 at 0.3883 0.3664 0.0000; neighbours 5 Si at 2.32–2.34 Å, 5 Nd at 3.04–3.36 Å
Ni ×4 at 0.5000 0.0000 0.7500; neighbours 6 Si at 2.36–2.66 Å, 2 Ni at 2.85 Å, 4 Nd at 3.25 Å
Volume 155.0 Å³ per formula unit, formation energy -183 kcal/mol